Crystal structures (calculated, ±1.2 kcal/mol per atom)

Rb4LiZr3H2F19
Space group P2_1/c (No. 14), 116 atoms in the conventional cell
Cell: a = 11.336 Å, b = 12.976 Å, c = 13.611 Å, β = 121.16 °
Rb ×4 at 0.7315 0.3912 0.5848; neighbours 11 F at 2.67–3.63 Å
Rb ×4 at 0.8773 0.8810 0.9107; neighbours 11 F at 2.86–3.21 Å
Rb ×4 at 0.7270 0.8728 0.5677; neighbours 11 F at 2.66–3.65 Å
Rb ×4 at 0.8997 0.1297 0.4309; neighbours 11 F at 2.87–3.60 Å
Li ×4 at 0.5152 0.1130 0.2625; neighbours 6 F at 1.87–2.34 Å
Zr ×4 at 0.3434 0.8681 0.2566; neighbours 8 F at 2.00–2.21 Å
Zr ×4 at 0.9786 0.3713 0.2533; neighbours 7 F at 2.01–2.14 Å
Zr ×4 at 0.3558 0.3701 0.2694; neighbours 7 F at 1.99–2.12 Å
H ×4 at 0.6027 0.6238 0.4698; neighbours 1 F at 0.97 Å
H ×4 at 0.3756 0.8844 0.5041; neighbours 1 F at 0.97 Å
F ×4 at 0.0690 0.2710 0.3854; neighbours 1 Zr at 2.02 Å, 3 Rb at 2.78–2.94 Å
F ×4 at 0.6496 0.4758 0.7409; neighbours 1 Zr at 2.00 Å, 1 Li at 2.05 Å, 2 Rb at 2.94–3.00 Å
F ×4 at 0.3750 0.1298 0.0900; neighbours 1 H at 0.97 Å, 1 Li at 2.06 Å, 2 Rb at 2.86–3.65 Å
F ×4 at 0.8008 0.0427 0.7126; neighbours 2 Zr at 2.11–2.21 Å, 2 Rb at 2.78–3.16 Å
F ×4 at 0.4218 0.6506 0.9307; neighbours 1 Zr at 2.07 Å, 2 Rb at 2.98–3.53 Å
F ×4 at 0.3661 0.2819 0.7891; neighbours 1 Zr at 1.99 Å, 1 Li at 2.34 Å, 2 Rb at 2.90–2.98 Å
F ×4 at 0.8140 0.2765 0.2343; neighbours 2 Zr at 2.14–2.20 Å, 2 Rb at 2.79–3.01 Å
F ×4 at 0.3982 0.0164 0.2715; neighbours 1 Li at 1.87 Å, 1 Zr at 2.00 Å, 2 Rb at 3.11–3.48 Å
F ×4 at 0.8238 0.1158 0.9010; neighbours 1 Zr at 2.01 Å, 4 Rb at 3.01–3.38 Å
F ×4 at 0.3424 0.9107 0.5521; neighbours 1 H at 0.97 Å, 1 Li at 2.20 Å, 2 Rb at 2.92–3.14 Å
F ×4 at 0.5662 0.8576 0.3406; neighbours 2 Zr at 2.10–2.17 Å, 1 Rb at 2.66 Å
F ×4 at 0.3713 0.7219 0.2267; neighbours 1 Li at 1.87 Å, 1 Zr at 2.00 Å, 2 Rb at 2.94–3.63 Å
F ×4 at 0.1911 0.1390 0.6100; neighbours 1 Zr at 2.00 Å, 4 Rb at 2.92–3.60 Å
F ×4 at 0.5686 0.6123 0.5551; neighbours 1 Zr at 2.09 Å, 2 Rb at 2.92–3.32 Å
F ×4 at 0.8137 0.6283 0.7068; neighbours 2 Zr at 2.11–2.12 Å, 2 Rb at 3.39–3.56 Å
F ×4 at 0.5738 0.3816 0.3564; neighbours 2 Zr at 2.12–2.18 Å, 1 Rb at 2.67 Å
F ×4 at 0.0307 0.9779 0.3593; neighbours 1 Zr at 2.03 Å, 3 Rb at 2.90–3.08 Å
F ×4 at 0.9586 0.2658 0.1370; neighbours 1 Zr at 2.01 Å, 3 Rb at 2.87–3.06 Å
F ×4 at 0.9431 0.9787 0.1216; neighbours 1 Zr at 2.02 Å, 3 Rb at 2.76–2.93 Å
Volume 428.3 Å³ per formula unit, formation energy -2294 kcal/mol

MgH12SiO6F6
Space group P2_1/c (No. 14), 52 atoms in the conventional cell
Cell: a = 6.443 Å, b = 9.368 Å, c = 8.382 Å, β = 99.92 °
Mg ×2 at 0.0000 0.5000 0.0000; neighbours 6 O at 2.04–2.06 Å
Si ×2 at 0.5000 0.0000 0.0000; neighbours 6 F at 1.69 Å
H ×4 at 0.9557 0.4319 0.6812; neighbours 1 O at 0.97 Å
H ×4 at 0.8065 0.9687 0.7625; neighbours 1 O at 0.97 Å
H ×4 at 0.7572 0.6758 0.7962; neighbours 1 O at 0.97 Å
H ×4 at 0.7508 0.7358 0.9686; neighbours 1 O at 0.97 Å
H ×4 at 0.7272 0.2787 0.9780; neighbours 1 O at 0.97 Å
H ×4 at 0.6206 0.3976 0.8625; neighbours 1 O at 0.97 Å
O ×4 at 0.9403 0.9588 0.7264; neighbours 2 H at 0.97 Å, 1 Mg at 2.04 Å
O ×4 at 0.8296 0.6751 0.9073; neighbours 2 H at 0.97 Å, 1 Mg at 2.05 Å
O ×4 at 0.7292 0.3799 0.9552; neighbours 2 H at 0.97 Å, 1 Mg at 2.06 Å
F ×4 at 0.7263 0.4057 0.5320; neighbours 1 Si at 1.69 Å
F ×4 at 0.6290 0.6442 0.5886; neighbours 1 Si at 1.69 Å
F ×4 at 0.5526 0.9466 0.8190; neighbours 1 Si at 1.69 Å
Volume 249.2 Å³ per formula unit, formation energy -1146 kcal/mol

MgZr2H12O4F12
Space group P1 (No. 1), 31 atoms in the conventional cell
Cell: a = 6.748 Å, b = 6.814 Å, c = 7.548 Å, α = 105.95 °, β = 116.21 °, γ = 96.35 °
Mg ×1 at 0.7168 0.7685 0.1564; neighbours 3 F at 1.88–1.95 Å, 2 O at 2.05–2.10 Å
Zr ×1 at 0.9553 0.2589 0.0421; neighbours 8 F at 2.14–2.31 Å
Zr ×1 at 0.0637 0.7448 0.9492; neighbours 8 F at 2.16–2.28 Å
H ×1 at 0.8031 0.1556 0.3714; neighbours 1 O at 0.99 Å
H ×1 at 0.3282 0.5138 0.7740; neighbours 1 O at 0.98 Å
H ×1 at 0.1819 0.8562 0.6285; neighbours 1 O at 1.02 Å
H ×1 at 0.6345 0.4124 0.1807; neighbours 1 O at 0.99 Å
H ×1 at 0.1994 0.3808 0.5256; neighbours 1 O at 1.00 Å
H ×1 at 0.5557 0.0189 0.3239; neighbours 1 O at 1.00 Å
H ×1 at 0.7870 0.5760 0.4211; neighbours 1 O at 0.99 Å
H ×1 at 0.3990 0.0785 0.7564; neighbours 1 O at 1.00 Å
H ×1 at 0.7584 0.0411 0.5871; neighbours 1 F at 0.98 Å
H ×1 at 0.4960 0.4807 0.6718; neighbours 1 O at 1.05 Å
H ×1 at 0.2993 0.9488 0.4961; neighbours 1 O at 1.00 Å
H ×1 at 0.4486 0.5112 0.2988; neighbours 1 F at 1.00 Å
O ×1 at 0.2661 0.9816 0.6167; neighbours 3 H at 1.00–1.02 Å
O ×1 at 0.6479 0.5480 0.2834; neighbours 2 H at 0.99 Å, 1 Mg at 2.10 Å
O ×1 at 0.7218 0.0279 0.3756; neighbours 2 H at 0.99 Å, 1 Mg at 2.05 Å
O ×1 at 0.3435 0.4127 0.6629; neighbours 3 H at 0.98–1.05 Å
F ×1 at 0.6073 0.2242 0.9774; neighbours 1 Zr at 2.15 Å
F ×1 at 0.0341 0.6986 0.6384; neighbours 1 Zr at 2.19 Å
F ×1 at 0.4041 0.7302 0.9747; neighbours 1 Mg at 1.88 Å, 1 Zr at 2.23 Å
F ×1 at 0.9647 0.3164 0.3423; neighbours 1 Zr at 2.16 Å
F ×1 at 0.1668 0.0699 0.9756; neighbours 2 Zr at 2.15–2.17 Å
F ×1 at 0.9240 0.6024 0.1251; neighbours 1 Mg at 1.95 Å, 2 Zr at 2.28–2.31 Å
F ×1 at 0.8588 0.9374 0.0558; neighbours 1 Mg at 1.92 Å, 2 Zr at 2.26 Å
F ×1 at 0.0662 0.4101 0.8753; neighbours 2 Zr at 2.14–2.20 Å
F ×1 at 0.7321 0.0296 0.7016; neighbours 1 H at 0.98 Å, 1 Zr at 2.27 Å
F ×1 at 0.7101 0.5750 0.7240; neighbours 1 Zr at 2.16 Å
F ×1 at 0.3084 0.9259 0.2901; neighbours 1 Zr at 2.22 Å
F ×1 at 0.3048 0.4768 0.3053; neighbours 1 H at 1.00 Å, 1 Zr at 2.28 Å
Volume 288.4 Å³ per formula unit, formation energy -1529 kcal/mol

MgZr2H12O4F12
Space group C2 (No. 5), 62 atoms in the conventional cell
Cell: a = 7.047 Å, b = 13.119 Å, c = 6.825 Å, β = 112.80 °
Mg ×2 at 0.0000 0.4880 0.5000; neighbours 4 F at 1.88–1.89 Å
Zr ×2 at 0.5000 0.4617 0.5000; neighbours 8 F at 2.17–2.25 Å
Zr ×2 at 0.0000 0.0330 0.0000; neighbours 8 F at 2.17–2.26 Å
H ×4 at 0.3676 0.2576 0.6431; neighbours 1 O at 1.01 Å
H ×4 at 0.8788 0.2423 0.0855; neighbours 1 O at 1.02 Å
H ×4 at 0.0830 0.3025 0.2834; neighbours 1 O at 1.00 Å
H ×4 at 0.5722 0.1966 0.8229; neighbours 1 O at 1.01 Å
H ×4 at 0.3537 0.1363 0.7091; neighbours 1 O at 1.00 Å
H ×4 at 0.8622 0.3644 0.1598; neighbours 1 O at 0.99 Å
O ×4 at 0.0687 0.2976 0.7997; neighbours 3 H at 0.99–1.02 Å
O ×4 at 0.5826 0.2043 0.2407; neighbours 3 H at 1.00 Å
F ×4 at 0.7126 0.3303 0.5348; neighbours 1 Zr at 2.24 Å
F ×4 at 0.2071 0.1718 0.0786; neighbours 1 Zr at 2.26 Å
F ×4 at 0.9904 0.0895 0.6977; neighbours 2 Zr at 2.17 Å
F ×4 at 0.4151 0.4087 0.1689; neighbours 2 Zr at 2.21 Å
F ×4 at 0.3207 0.0255 0.6344; neighbours 1 Mg at 1.89 Å, 1 Zr at 2.25 Å
F ×4 at 0.7941 0.4702 0.2279; neighbours 1 Mg at 1.88 Å, 1 Zr at 2.21 Å
Volume 290.8 Å³ per formula unit, formation energy -1527 kcal/mol

MnH8N2F6
Space group P6_3mc (No. 186), 34 atoms in the conventional cell
Cell: a = 5.800 Å, c = 9.314 Å
Mn ×2 at 0.6667 0.3333 0.7463; neighbours 6 F at 1.80 Å
H ×6 at 0.9041 0.8082 0.0651; neighbours 1 N at 1.02 Å
H ×6 at 0.5713 0.4287 0.4104; neighbours 1 N at 1.02 Å
H ×2 at 0.6667 0.3333 0.2640; neighbours 1 N at 1.02 Å
H ×2 at 0.0000 0.0000 0.7107; neighbours 1 N at 1.02 Å
N ×2 at 0.6667 0.3333 0.3733; neighbours 4 H at 1.02 Å
N ×2 at 0.0000 0.0000 0.6011; neighbours 4 H at 1.02 Å
F ×6 at 0.8143 0.6286 0.8574; neighbours 1 Mn at 1.81 Å
F ×6 at 0.5199 0.4801 0.6347; neighbours 1 Mn at 1.80 Å
Volume 135.7 Å³ per formula unit, formation energy -558 kcal/mol

MnH8N2O2F4
Space group P2_1/c (No. 14), 34 atoms in the conventional cell
Cell: a = 8.203 Å, b = 5.915 Å, c = 5.676 Å, β = 94.02 °
Mn ×2 at 0.0000 0.0000 0.0000; neighbours 6 F at 2.11 Å
H ×4 at 0.7221 0.8301 0.4784; neighbours 1 N at 1.04 Å
H ×4 at 0.6738 0.0481 0.6473; neighbours 1 N at 1.02 Å
H ×4 at 0.8238 0.0793 0.4571; neighbours 1 N at 1.04 Å
H ×4 at 0.6409 0.0315 0.1622; neighbours 1 O at 1.00 Å
N ×4 at 0.7124 0.0054 0.4854; neighbours 3 H at 1.02–1.04 Å, 1 O at 1.41 Å
O ×4 at 0.5948 0.0823 0.3112; neighbours 1 H at 1.00 Å, 1 N at 1.41 Å
F ×4 at 0.7448 0.9449 0.9662; neighbours 1 Mn at 2.11 Å
F ×4 at 0.0287 0.6991 0.1976; neighbours 2 Mn at 2.11 Å
Volume 137.4 Å³ per formula unit, formation energy -469 kcal/mol

MnH4PNO3F3
Space group P2_1/c (No. 14), 52 atoms in the conventional cell
Cell: a = 5.373 Å, b = 13.081 Å, c = 7.722 Å, β = 114.17 °
Mn ×2 at 0.0000 0.0000 0.5000; neighbours 2 F at 1.86 Å, 4 O at 1.91–2.19 Å
Mn ×2 at 0.5000 0.0000 0.0000; neighbours 4 F at 1.83–2.15 Å, 2 O at 1.93 Å
P ×4 at 0.3650 0.8960 0.3108; neighbours 3 O at 1.50 Å, 1 F at 1.56 Å
H ×4 at 0.1125 0.2785 0.1774; neighbours 1 N at 1.02 Å
H ×4 at 0.2283 0.1748 0.1029; neighbours 1 N at 1.03 Å
H ×4 at 0.2530 0.1804 0.3266; neighbours 1 N at 1.03 Å
H ×4 at 0.9539 0.1659 0.1520; neighbours 1 N at 1.02 Å
N ×4 at 0.1374 0.2011 0.1887; neighbours 4 H at 1.02 Å
O ×4 at 0.3408 0.1048 0.5512; neighbours 1 P at 1.50 Å, 1 Mn at 2.19 Å
O ×4 at 0.2942 0.9711 0.1484; neighbours 1 P at 1.51 Å, 1 Mn at 1.93 Å
O ×4 at 0.1654 0.8989 0.4038; neighbours 1 P at 1.52 Å, 1 Mn at 1.91 Å
F ×4 at 0.6370 0.8702 0.0428; neighbours 1 Mn at 1.83 Å
F ×4 at 0.3071 0.7875 0.2172; neighbours 1 P at 1.56 Å
F ×4 at 0.8207 0.0541 0.2575; neighbours 2 Mn at 1.86–2.15 Å
Volume 123.8 Å³ per formula unit, formation energy -549 kcal/mol

MnH4O2F4
Space group C2/c (No. 15), 44 atoms in the conventional cell
Cell: a = 12.870 Å, b = 5.052 Å, c = 8.948 Å, β = 131.70 °
Mn ×4 at 0.2500 0.2500 0.5000; neighbours 4 F at 1.79 Å, 2 O at 1.92 Å
H ×8 at 0.1576 0.3940 0.1673; neighbours 1 O at 0.99 Å
H ×8 at 0.9648 0.7505 0.8568; neighbours 1 O at 0.99 Å
O ×8 at 0.1160 0.3690 0.2281; neighbours 2 H at 0.99 Å, 1 Mn at 1.92 Å
F ×8 at 0.6139 0.3995 0.9769; neighbours 1 Mn at 1.79 Å
F ×8 at 0.2722 0.9512 0.4173; neighbours 1 Mn at 1.79 Å
Volume 108.6 Å³ per formula unit, formation energy -437 kcal/mol

Crystal structure

Mn2HPO3F2
Space group Pnma (No. 62), 36 atoms in the conventional cell
Cell: a = 7.519 Å, b = 10.181 Å, c = 5.492 Å
Mn ×8 at 0.0977 0.9383 0.2501; neighbours 3 F at 2.11–2.14 Å, 3 O at 2.14–2.21 Å
P ×4 at 0.1641 0.2500 0.4155; neighbours 1 H at 1.39 Å, 3 O at 1.53–1.54 Å
H ×4 at 0.2364 0.2500 0.1835; neighbours 1 P at 1.39 Å
O ×8 at 0.0510 0.1263 0.4406; neighbours 1 P at 1.53 Å, 2 Mn at 2.14–2.21 Å
O ×4 at 0.1811 0.7500 0.0993; neighbours 1 P at 1.54 Å, 2 Mn at 2.18 Å
F ×8 at 0.3449 0.9543 0.4277; neighbours 3 Mn at 2.11–2.14 Å
Volume 105.1 Å³ per formula unit, formation energy -491 kcal/mol